## Crystal structures (calculated, ±0.7 kcal/mol per atom)

Li4MoO5
Space group I4 (No. 79), 20 atoms in the conventional cell
Cell: a = 6.448 Å, c = 4.193 Å
Li ×8 at 0.5989 0.1872 0.9972; neighbours 6 O at 1.96–2.19 Å
Mo ×2 at 0.0000 0.0000 0.9506; neighbours 6 O at 1.81–2.38 Å
O ×8 at 0.5880 0.2260 0.5152; neighbours 1 Mo at 1.88 Å, 5 Li at 1.96–2.19 Å
O ×2 at 0.5000 0.5000 0.0184; neighbours 2 Mo at 1.81–2.38 Å, 4 Li at 2.12 Å
Volume 87.2 Å³ per formula unit, formation energy -521 kcal/mol
Same arrangement of atoms: Li4WO5

---

Li11Mo12O24
Space group P-1 (No. 2), 47 atoms in the conventional cell
Cell: a = 6.727 Å, b = 7.842 Å, c = 8.887 Å, α = 72.73 °, β = 76.74 °, γ = 83.92 °
Li ×2 at 0.1581 0.6751 0.1617; neighbours 6 O at 1.96–2.25 Å
Li ×1 at 0.5000 0.0000 0.5000; neighbours 6 O at 1.98–2.25 Å
Li ×1 at 0.0000 0.5000 0.5000; neighbours 6 O at 1.97–2.20 Å
Li ×2 at 0.6756 0.1623 0.1580; neighbours 6 O at 1.93–2.21 Å
Li ×2 at 0.1641 0.1619 0.6792; neighbours 6 O at 1.99–2.23 Å
Li ×1 at 0.5000 0.5000 0.0000; neighbours 6 O at 2.05–2.19 Å
Li ×2 at 0.6669 0.6683 0.6663; neighbours 6 O at 1.96–2.20 Å
Mo ×2 at 0.7417 0.4857 0.2771; neighbours 6 O at 2.08–2.12 Å, 3 Mo at 2.60–2.62 Å
Mo ×2 at 0.4049 0.1533 0.9435; neighbours 6 O at 2.06–2.18 Å, 3 Mo at 2.58–2.63 Å
Mo ×2 at 0.0752 0.8215 0.6090; neighbours 6 O at 2.06–2.15 Å, 3 Mo at 2.60 Å
Mo ×2 at 0.0956 0.3132 0.0897; neighbours 6 O at 2.07–2.13 Å, 3 Mo at 2.51–2.60 Å
Mo ×2 at 0.7649 0.9815 0.7580; neighbours 6 O at 2.06–2.13 Å, 3 Mo at 2.51–2.62 Å
Mo ×2 at 0.4307 0.6479 0.4225; neighbours 6 O at 2.08–2.12 Å, 3 Mo at 2.53–2.61 Å
O ×2 at 0.1379 0.2667 0.8660; neighbours 2 Li at 2.03–2.05 Å, 3 Mo at 2.08–2.11 Å
O ×2 at 0.8017 0.9251 0.5371; neighbours 3 Mo at 2.09–2.15 Å, 3 Li at 2.12–2.18 Å
O ×2 at 0.4704 0.5906 0.2029; neighbours 3 Mo at 2.08–2.18 Å, 3 Li at 2.09–2.21 Å
O ×2 at 0.9470 0.5737 0.7159; neighbours 3 Li at 2.04–2.11 Å, 3 Mo at 2.07–2.12 Å
O ×2 at 0.6131 0.2381 0.3841; neighbours 3 Li at 1.98–2.20 Å, 3 Mo at 2.08–2.11 Å
O ×2 at 0.2877 0.9033 0.0505; neighbours 2 Li at 1.96–2.02 Å, 3 Mo at 2.06–2.10 Å
O ×2 at 0.8061 0.4277 0.0524; neighbours 3 Mo at 2.11–2.13 Å, 3 Li at 2.19–2.23 Å
O ×2 at 0.4729 0.0948 0.7196; neighbours 3 Mo at 2.11 Å, 3 Li at 2.17–2.25 Å
O ×2 at 0.1409 0.7608 0.3844; neighbours 3 Mo at 2.11–2.13 Å, 3 Li at 2.20–2.25 Å
O ×2 at 0.7224 0.5898 0.4700; neighbours 3 Li at 1.96–2.11 Å, 3 Mo at 2.08 Å
O ×2 at 0.3880 0.2557 0.1367; neighbours 3 Li at 1.96–2.05 Å, 3 Mo at 2.08 Å
O ×2 at 0.0557 0.9228 0.8015; neighbours 2 Li at 1.93–1.99 Å, 3 Mo at 2.06 Å
Volume 435.4 Å³ per formula unit, formation energy -2288 kcal/mol